Polymorphs of CaMoN3 (calculated, ±7 meV/atom)

a) Pmm2, 64.4 Å³ per formula unit, energy above the lowest 52 meV/atom
   Ca: 8 N at 2.35–2.67 Å
   Mo: 5 N at 1.91–2.13 Å, 2 Mo at 2.79 Å
   N: 0 to 3 Mo at 1.91–2.13 Å, 2 to 4 Ca at 2.35–2.67 Å, 0 to 1 N at 1.24 Å
b) C2/m, 68.9 Å³ per formula unit, energy above the lowest 0 meV/atom
   Ca: 6 N at 2.43–2.61 Å
   Mo: 6 N at 1.76–2.63 Å
   N: 1 to 3 Mo at 1.76–2.63 Å, 1 to 3 Ca at 2.43–2.61 Å, 0 to 1 N at 1.39 Å
c) P2/m, 76.9 Å³ per formula unit, energy above the lowest 46 meV/atom
   Ca: 6 N at 2.32–2.54 Å
   Mo: 5 N at 1.91–2.25 Å, 1 Mo at 2.62 Å
   N: 0 to 1 N at 1.18 Å, 2 Ca at 2.32–2.54 Å, 0 to 3 Mo at 1.91–2.25 Å


Polymorphs of CaN2O10 (±8 kJ/mol)

1) P1, 182.8 Å³ per formula unit, relative energy 0.0 kJ/mol; a = 7.501 Å, b = 9.369 Å, c = 10.917 Å, α = 87.3 °, β = 79.0 °, γ = 76.2 °
   Ca: 8 to 9 O at 2.35–3.13 Å
   N: 3 O at 1.20–1.29 Å
   O: 0 to 1 N at 1.20–1.29 Å, 0 to 2 Ca at 2.35–3.13 Å, 0 to 2 O at 1.20–1.27 Å

2) P2_1/c, 177.9 Å³ per formula unit, relative energy 0.5 kJ/mol; a = 7.263 Å, b = 8.990 Å, c = 11.750 Å, β = 112.0 °
   Ca: 8 O at 2.35–2.62 Å
   N: 3 O at 1.23–1.26 Å
   O: 0 to 1 N at 1.23–1.26 Å, 0 to 2 Ca at 2.35–2.62 Å, 0 to 2 O at 1.20–1.29 Å


Polymorphs of CaNb2Te4Cl10O (±12 kJ/mol)

A) P1, 514.1 Å³ per formula unit, energy above the lowest 0.0 kJ/mol; a = 6.965 Å, b = 8.464 Å, c = 9.144 Å, α = 86.6 °, β = 89.3 °, γ = 72.8 °
   Ca: 6 Cl at 2.71–2.81 Å, 1 O at 2.72 Å
   Nb: 1 O at 1.87–1.97 Å, 5 Cl at 2.27–2.57 Å
   Te: 2 Te at 2.72 Å
   Cl: 1 Nb at 2.27–2.57 Å, 0 to 1 Ca at 2.71–2.81 Å
   O: 2 Nb at 1.87–1.97 Å, 1 Ca at 2.72 Å
B) P1, 505.3 Å³ per formula unit, energy above the lowest 43.4 kJ/mol; a = 6.311 Å, b = 8.351 Å, c = 9.979 Å, α = 84.7 °, β = 87.4 °, γ = 74.8 °
   Ca: 5 Cl at 2.68–2.79 Å, 2 Te at 3.41–3.90 Å
   Nb: 1 O at 1.80–1.98 Å, 5 Cl at 2.29–2.53 Å
   Te: 2 Te at 2.71–2.76 Å, 0 to 1 Ca at 3.41–3.90 Å
   Cl: 1 Nb at 2.29–2.53 Å, 0 to 1 Ca at 2.68–2.79 Å
   O: 2 Nb at 1.80–1.98 Å
C) P1, 521.1 Å³ per formula unit, energy above the lowest 63.8 kJ/mol; a = 7.709 Å, b = 8.290 Å, c = 8.382 Å, α = 85.8 °, β = 80.7 °, γ = 80.7 °
   Ca: 6 Cl at 2.81–2.95 Å, 2 Te at 3.38–3.40 Å
   Nb: 1 O at 1.79–1.99 Å, 5 Cl at 2.30–2.57 Å
   Te: 2 Te at 2.72–2.74 Å, 0 to 1 Ca at 3.38–3.40 Å
   Cl: 1 Nb at 2.30–2.57 Å, 0 to 1 Ca at 2.81–2.95 Å
   O: 2 Nb at 1.79–1.99 Å
D) P1, 487.3 Å³ per formula unit, energy above the lowest 12.0 kJ/mol; a = 6.214 Å, b = 9.021 Å, c = 9.526 Å, α = 98.1 °, β = 108.6 °, γ = 100.0 °
   Ca: 6 Cl at 2.64–2.81 Å, 1 Te at 3.74 Å
   Nb: 1 O at 1.80–1.98 Å, 5 Cl at 2.29–2.56 Å
   Te: 2 Te at 2.72–2.74 Å, 0 to 1 Ca at 3.74 Å
   Cl: 1 Nb at 2.29–2.56 Å, 0 to 1 Ca at 2.64–2.81 Å
   O: 2 Nb at 1.80–1.98 Å